## BaCoO2 polymorphs (calculated, ±3 kJ/mol)

A) P4/mmm, 60.7 Å³ per formula unit, relative energy 28.7 kJ/mol; a = 4.003 Å, c = 3.790 Å
   Ba (0.000, 0.000, 0.000): 8 O at 2.76 Å
   Co (0.500, 0.500, 0.500): 4 O at 2.00 Å
   O (0.000, 0.500, 0.500): 2 Co at 2.00 Å, 4 Ba at 2.76 Å

B) I-42d, 61.1 Å³ per formula unit, relative energy 25.6 kJ/mol; a = 5.962 Å, c = 6.878 Å
   Ba (0.000, 0.500, 0.750): 8 O at 2.64–3.14 Å
   Co (0.000, 0.500, 0.250): 4 O at 1.98 Å
   O (0.750, 0.835, 0.875): 2 Co at 1.98 Å, 4 Ba at 2.64–3.14 Å

C) P3_121, 66.5 Å³ per formula unit, relative energy 0.0 kJ/mol; a = 5.860 Å, c = 6.711 Å
   Ba (0.653, 0.000, 0.333): 8 O at 2.65–3.25 Å
   Co (0.587, 0.000, 0.833): 4 O at 1.92–2.01 Å
   O (0.125, 0.425, 0.374): 2 Co at 1.92–2.01 Å, 4 Ba at 2.65–3.25 Å

## BaCoO3 polymorphs

1) P6_3/mmc, 64.6 Å³ per formula unit, relative energy 0.0 kJ/mol; a = 5.622 Å, c = 4.718 Å
   Ba (0.667, 0.333, 0.250): 12 O at 2.82–2.96 Å
   Co (0.000, 0.000, 0.500): 6 O at 1.87 Å, 2 Co at 2.36 Å
   O (0.701, 0.850, 0.250): 2 Co at 1.87 Å, 4 Ba at 2.82–2.96 Å
2) Pm-3m, 60.0 Å³ per formula unit, relative energy 87.7 kJ/mol; a = 3.915 Å
   Ba (0.000, 0.000, 0.000): 12 O at 2.77 Å
   Co (0.500, 0.500, 0.500): 6 O at 1.96 Å
   O (0.000, 0.500, 0.500): 2 Co at 1.96 Å, 4 Ba at 2.77 Å

## BaCrO3 polymorphs

A) Ama2, 63.2 Å³ per formula unit, energy above the lowest 0.0 kJ/mol; a = 9.202 Å, b = 9.718 Å, c = 5.651 Å
   Ba: 12 O at 2.80–2.94 Å
   Cr: 6 O at 1.86–2.02 Å, 1 Cr at 2.53 Å
   O: 2 Cr at 1.86–2.02 Å, 4 Ba at 2.80–2.94 Å

B) Cc, 62.6 Å³ per formula unit, energy above the lowest 0.7 kJ/mol; a = 5.630 Å, b = 9.725 Å, c = 32.013 Å, β = 90.3 °
   Ba: 12 O at 2.75–2.94 Å
   Cr: 6 O at 1.83–2.04 Å, 0 to 1 Cr at 2.55–2.58 Å
   O: 2 Cr at 1.83–2.04 Å, 4 Ba at 2.75–2.94 Å

C) P1, 61.8 Å³ per formula unit, energy above the lowest 2.4 kJ/mol; a = 5.603 Å, b = 5.609 Å, c = 13.618 Å, α = 89.8 °, β = 89.8 °, γ = 60.1 °
   Ba: 12 O at 2.76–2.90 Å
   Cr: 6 O at 1.83–2.06 Å, 0 to 1 Cr at 2.60 Å
   O: 2 Cr at 1.83–2.06 Å, 4 Ba at 2.76–2.90 Å

## BaCrO4 polymorphs (±4 kJ/mol)

a) Pnma, 90.5 Å³ per formula unit, energy above the lowest 0.2 kJ/mol; a = 9.054 Å, b = 5.473 Å, c = 7.302 Å
   Ba (0.683, 0.250, 0.345): 12 O at 2.72–3.26 Å
   Cr (0.058, 0.250, 0.695): 4 O at 1.64–1.65 Å
   O (0.917, 0.505, 0.175): 1 Cr at 1.65 Å, 3 Ba at 2.79–2.91 Å
   O (0.388, 0.250, 0.882): 1 Cr at 1.64 Å, 3 Ba at 2.72–3.26 Å
   O (0.682, 0.250, 0.968): 1 Cr at 1.64 Å, 3 Ba at 2.75–3.13 Å

b) Pna2_1, 90.8 Å³ per formula unit, energy above the lowest 0.0 kJ/mol; a = 9.070 Å, b = 7.291 Å, c = 5.494 Å
   Ba (0.684, 0.155, 0.772): 12 O at 2.73–3.46 Å
   Cr (0.556, 0.695, 0.748): 4 O at 1.64–1.66 Å
   O (0.386, 0.622, 0.728): 1 Cr at 1.64 Å, 3 Ba at 2.73–3.46 Å
   O (0.678, 0.529, 0.725): 1 Cr at 1.64 Å, 3 Ba at 2.74–3.39 Å
   O (0.420, 0.193, 0.506): 1 Cr at 1.65 Å, 3 Ba at 2.82–3.00 Å
   O (0.084, 0.661, 0.520): 1 Cr at 1.66 Å, 3 Ba at 2.79–2.84 Å